Crystal structures (computed, machine-learned potential, ±0.05 eV/atom)

Li8EuSn7
Space group Cmcm (No. 63), 64 atoms in the conventional cell
Cell: a = 4.623 Å, b = 26.303 Å, c = 11.508 Å
Li ×4 at 0.5000 0.5248 0.2500
Li ×4 at 0.0000 0.0000 0.0000
Li ×8 at 0.5000 0.7456 0.0982
Li ×8 at 0.5000 0.6217 0.5336
Li ×8 at 0.5000 0.9549 0.1206
Eu ×4 at 0.5000 0.6431 0.2500
Sn ×8 at 0.0000 0.5666 0.1229
Sn ×4 at 0.0000 0.7406 0.2500
Sn ×4 at 0.0000 0.9228 0.2500
Sn ×4 at 0.5000 0.8468 0.2500
Sn ×8 at 0.5000 0.8279 0.5496
Volume 349.8 Å³ per formula unit, formation energy -0.386 eV/atom

Li6Eu5Sn9
Space group Cmcm (No. 63), 80 atoms in the conventional cell
Cell: a = 4.800 Å, b = 28.659 Å, c = 14.935 Å
Li ×8 at 0.0000 0.3386 0.0252
Li ×8 at 0.5000 0.0985 0.1544
Li ×8 at 0.0000 0.2357 0.9454
Eu ×4 at 0.5000 0.2008 0.2500
Eu ×4 at 0.5000 0.4921 0.2500
Eu ×8 at 0.0000 0.0680 0.9950
Eu ×4 at 0.5000 0.3424 0.2500
Sn ×8 at 0.0000 0.2677 0.1527
Sn ×8 at 0.0000 0.1714 0.0927
Sn ×4 at 0.0000 0.1115 0.2500
Sn ×8 at 0.0000 0.4123 0.1542
Sn ×8 at 0.5000 0.0077 0.0947
Volume 513.6 Å³ per formula unit, formation energy -0.625 eV/atom

LiEu2Tl
Space group Fm-3m (No. 225), 16 atoms in the conventional cell
Cell: a = 7.965 Å
Li ×4 at 0.0000 0.5000 0.5000
Eu ×8 at 0.2500 0.7500 0.7500
Tl ×4 at 0.5000 0.0000 0.0000
Volume 126.3 Å³ per formula unit, formation energy -0.306 eV/atom